Relaxed crystal structures (computed, machine-learned potential, ±0.03 eV per atom)

Al5O8
Space group Cc (No. 9), 52 atoms in the conventional cell
Cell: a = 5.545 Å, b = 9.624 Å, c = 8.875 Å, β = 91.32 °
Al ×4 at 0.9842 0.8407 0.8739; neighbours 6 O at 1.79–2.00 Å
Al ×4 at 0.7358 0.5916 0.8741; neighbours 6 O at 1.79–2.00 Å
Al ×4 at 0.2597 0.5829 0.8632; neighbours 6 O at 1.82–2.01 Å
Al ×4 at 0.5209 0.8263 0.6455; neighbours 6 O at 1.80–2.02 Å
Al ×4 at 0.0019 0.6623 0.5577; neighbours 4 O at 1.79 Å
O ×4 at 0.0045 0.9973 0.4723; neighbours 3 Al at 1.79–1.82 Å
O ×4 at 0.4971 0.9845 0.4971; neighbours 4 Al at 1.79–2.02 Å
O ×4 at 0.2704 0.7534 0.5049; neighbours 4 Al at 1.80–1.97 Å
O ×4 at 0.7326 0.7509 0.4953; neighbours 4 Al at 1.80–1.99 Å
O ×4 at 0.2570 0.9160 0.7547; neighbours 3 Al at 1.97–2.00 Å
O ×4 at 0.4990 0.6729 0.7602; neighbours 3 Al at 1.80–1.84 Å
O ×4 at 0.7426 0.9168 0.7590; neighbours 3 Al at 1.80–1.85 Å
O ×4 at 0.9942 0.6696 0.7602; neighbours 4 Al at 1.80–1.93 Å
Volume 118.4 Å³ per formula unit, formation energy -41.75 eV per formula unit

---

AlPO4
Space group P6_422 (No. 181), 18 atoms in the conventional cell
Cell: a = 5.102 Å, c = 11.229 Å
Al ×3 at 0.5000 0.5000 0.1667; neighbours 4 O at 1.73 Å
P ×3 at 0.5000 0.0000 0.0000; neighbours 4 O at 1.52 Å
O ×12 at 0.7736 0.5799 0.7441; neighbours 1 P at 1.52 Å, 1 Al at 1.73 Å
Volume 84.4 Å³ per formula unit, formation energy -18.00 eV per formula unit

---

AlPO4
Space group P-1 (No. 2), 36 atoms in the conventional cell
Cell: a = 5.109 Å, b = 12.484 Å, c = 12.664 Å, α = 117.17 °, β = 90.44 °, γ = 93.58 °
Al ×2 at 0.2900 0.0789 0.1569; neighbours 4 O at 1.73–1.75 Å
Al ×2 at 0.2966 0.6341 0.9874; neighbours 4 O at 1.73 Å
Al ×2 at 0.2975 0.1215 0.6408; neighbours 4 O at 1.73 Å
P ×2 at 0.1884 0.8396 0.9261; neighbours 4 O at 1.52 Å
P ×2 at 0.2376 0.0249 0.3694; neighbours 4 O at 1.52 Å
P ×2 at 0.2063 0.3537 0.8696; neighbours 4 O at 1.52 Å
O ×2 at 0.2716 0.0962 0.2998; neighbours 1 P at 1.52 Å, 1 Al at 1.73 Å
O ×2 at 0.2426 0.7153 0.9107; neighbours 1 P at 1.52 Å, 1 Al at 1.73 Å
O ×2 at 0.1988 0.9283 0.0586; neighbours 1 P at 1.53 Å, 1 Al at 1.75 Å
O ×2 at 0.6098 0.1174 0.1365; neighbours 1 P at 1.52 Å, 1 Al at 1.73 Å
O ×2 at 0.9178 0.8316 0.8712; neighbours 1 P at 1.52 Å, 1 Al at 1.73 Å
O ×2 at 0.3174 0.1090 0.4988; neighbours 1 P at 1.52 Å, 1 Al at 1.74 Å
O ×2 at 0.2721 0.4816 0.8876; neighbours 1 P at 1.52 Å, 1 Al at 1.73 Å
O ×2 at 0.9516 0.9787 0.3586; neighbours 1 P at 1.52 Å, 1 Al at 1.73 Å
O ×2 at 0.5906 0.0820 0.6795; neighbours 1 P at 1.53 Å, 1 Al at 1.74 Å
O ×2 at 0.6117 0.6749 0.0520; neighbours 1 P at 1.53 Å, 1 Al at 1.74 Å
O ×2 at 0.9244 0.3393 0.9013; neighbours 1 P at 1.52 Å, 1 Al at 1.74 Å
O ×2 at 0.2399 0.2678 0.7397; neighbours 1 P at 1.52 Å, 1 Al at 1.73 Å
Volume 119.4 Å³ per formula unit, formation energy -17.93 eV per formula unit

---

AlPO4
Space group C2 (No. 5), 60 atoms in the conventional cell
Cell: a = 12.992 Å, b = 13.753 Å, c = 9.189 Å, β = 134.96 °
Al ×2 at 0.5000 0.2500 0.5000; neighbours 4 O at 1.73 Å
Al ×4 at 0.0476 0.1125 0.8129; neighbours 4 O at 1.73 Å
Al ×4 at 0.7338 0.3871 0.2810; neighbours 4 O at 1.73 Å
P ×4 at 0.2387 0.1127 0.2837; neighbours 4 O at 1.51 Å
P ×4 at 0.5440 0.3867 0.8066; neighbours 4 O at 1.51–1.53 Å
P ×2 at 0.0000 0.2500 0.5000; neighbours 4 O at 1.52 Å
O ×4 at 0.2898 0.0075 0.3271; neighbours 1 P at 1.52 Å, 1 Al at 1.74 Å
O ×4 at 0.1717 0.1427 0.0716; neighbours 1 P at 1.53 Å, 1 Al at 1.73 Å
O ×4 at 0.3850 0.3752 0.6926; neighbours 1 P at 1.53 Å, 1 Al at 1.73 Å
O ×4 at 0.3674 0.1776 0.4451; neighbours 1 P at 1.51 Å, 1 Al at 1.73 Å
O ×4 at 0.5764 0.3213 0.7109; neighbours 1 P at 1.51 Å, 1 Al at 1.73 Å
O ×4 at 0.6427 0.3579 0.0309; neighbours 1 P at 1.52 Å, 1 Al at 1.73 Å
O ×4 at 0.5736 0.4916 0.7917; neighbours 1 P at 1.52 Å, 1 Al at 1.73 Å
O ×4 at 0.1282 0.1242 0.2949; neighbours 1 P at 1.52 Å, 1 Al at 1.74 Å
O ×4 at 0.0708 0.1868 0.6866; neighbours 1 P at 1.52 Å, 1 Al at 1.73 Å
O ×4 at 0.8829 0.3124 0.4532; neighbours 1 P at 1.52 Å, 1 Al at 1.73 Å
Volume 116.2 Å³ per formula unit, formation energy -17.90 eV per formula unit

---

AlPO4
Space group P3_121 (No. 152), 18 atoms in the conventional cell
Cell: a = 4.916 Å, c = 10.903 Å
Al ×3 at 0.4640 0.0000 0.3333; neighbours 4 O at 1.73 Å
P ×3 at 0.4639 0.0000 0.8333; neighbours 4 O at 1.52 Å
O ×6 at 0.2618 0.4135 0.1181; neighbours 1 P at 1.52 Å, 1 Al at 1.74 Å
O ×6 at 0.4155 0.2967 0.3961; neighbours 1 P at 1.52 Å, 1 Al at 1.73 Å
Volume 76.1 Å³ per formula unit, formation energy -18.10 eV per formula unit
Same arrangement of atoms: GaAsO4, AlAsO4

---

AlPO4
Space group P1 (No. 1), 18 atoms in the conventional cell
Cell: a = 6.134 Å, b = 6.145 Å, c = 8.306 Å, α = 69.57 °, β = 88.57 °, γ = 61.56 °
Al ×1 at 0.8066 0.5696 0.7923; neighbours 5 O at 1.82–1.94 Å
Al ×1 at 0.8635 0.3276 0.5357; neighbours 5 O at 1.83–2.03 Å
Al ×1 at 0.8769 0.3705 0.1755; neighbours 6 O at 1.84–1.90 Å
P ×1 at 0.6863 0.0432 0.6647; neighbours 2 O at 1.63 Å
P ×1 at 0.4440 0.9250 0.4303; neighbours 3 O at 1.64–1.73 Å
P ×1 at 0.2840 0.1487 0.8816; neighbours 3 O at 1.61–1.70 Å
O ×1 at 0.6539 0.4844 0.3235; neighbours 1 O at 1.57 Å, 2 Al at 1.85 Å
O ×1 at 0.4901 0.1241 0.4969; neighbours 2 P at 1.63 Å
O ×1 at 0.6149 0.6391 0.5938; neighbours 1 P at 1.64 Å, 2 Al at 1.85–2.01 Å
O ×1 at 0.1397 0.4145 0.0922; neighbours 1 O at 1.46 Å, 1 Al at 1.84 Å
O ×1 at 0.8750 0.5460 0.3237; neighbours 1 O at 1.57 Å, 2 Al at 1.83–1.90 Å
O ×1 at 0.1372 0.4443 0.9098; neighbours 1 O at 1.46 Å, 1 P at 1.70 Å, 1 Al at 1.94 Å
O ×1 at 0.0199 0.0206 0.3368; neighbours 1 O at 1.50 Å, 1 Al at 1.85 Å
O ×1 at 0.6335 0.6141 0.9698; neighbours 1 O at 1.57 Å, 2 Al at 1.82–1.90 Å
O ×1 at 0.1488 0.0187 0.4887; neighbours 1 O at 1.50 Å, 1 P at 1.73 Å, 1 Al at 2.03 Å
O ×1 at 0.7789 0.3143 0.9890; neighbours 1 O at 1.57 Å, 2 Al at 1.87–1.90 Å
O ×1 at 0.4941 0.1968 0.7794; neighbours 2 P at 1.61–1.64 Å
O ×1 at 0.0529 0.2986 0.7163; neighbours 1 P at 1.65 Å, 2 Al at 1.83–1.93 Å
Volume 84.7 Å³ per formula unit, formation energy -9.17 eV per formula unit

---

AlPO6
Space group P2_1/c (No. 14), 32 atoms in the conventional cell
Cell: a = 5.193 Å, b = 9.164 Å, c = 10.314 Å, β = 118.36 °
Al ×4 at 0.8183 0.1777 0.8253; neighbours 4 O at 1.73–1.75 Å
P ×4 at 0.8260 0.8252 0.8238; neighbours 4 O at 1.51 Å
O ×4 at 0.5229 0.7608 0.7747; neighbours 1 P at 1.52 Å, 1 Al at 1.75 Å
O ×4 at 0.0261 0.7922 0.9859; neighbours 1 P at 1.52 Å, 1 Al at 1.74 Å
O ×4 at 0.0488 0.2556 0.7673; neighbours 1 P at 1.51 Å, 1 Al at 1.73 Å
O ×4 at 0.8046 0.9896 0.8004; neighbours 1 P at 1.52 Å, 1 Al at 1.74 Å
O ×4 at 0.7934 0.4965 0.8659; neighbours 1 O at 1.20 Å
O ×4 at 0.7167 0.5026 0.9590; neighbours 1 O at 1.20 Å
Volume 108.0 Å³ per formula unit, formation energy -17.69 eV per formula unit

---

AlPO4
Space group P-1 (No. 2), 48 atoms in the conventional cell
Cell: a = 8.491 Å, b = 8.694 Å, c = 9.494 Å, α = 96.20 °, β = 108.45 °, γ = 91.40 °
Al ×2 at 0.4225 0.6159 0.5614; neighbours 5 O at 1.78–1.91 Å
Al ×2 at 0.0005 0.1018 0.8953; neighbours 5 O at 1.80–1.94 Å
Al ×2 at 0.8006 0.1834 0.1163; neighbours 4 O at 1.71–1.81 Å
Al ×2 at 0.2063 0.3425 0.5365; neighbours 5 O at 1.78–1.96 Å
P ×2 at 0.2334 0.7969 0.2914; neighbours 4 O at 1.48–1.63 Å
P ×2 at 0.2544 0.0739 0.7420; neighbours 3 O at 1.50–1.52 Å, 1 P at 2.20 Å
P ×2 at 0.1032 0.5483 0.6955; neighbours 4 O at 1.51–1.56 Å
P ×2 at 0.4748 0.9498 0.1874; neighbours 3 O at 1.51–1.58 Å, 1 P at 2.20 Å
O ×2 at 0.3985 0.3976 0.5037; neighbours 3 Al at 1.82–1.91 Å
O ×2 at 0.4164 0.8342 0.2767; neighbours 2 P at 1.55–1.63 Å
O ×2 at 0.7180 0.2834 0.5733; neighbours 1 P at 1.48 Å, 1 Al at 1.78 Å
O ×2 at 0.2379 0.5563 0.6165; neighbours 1 P at 1.56 Å, 2 Al at 1.88–1.91 Å
O ×2 at 0.4326 0.1075 0.2637; neighbours 1 O at 1.47 Å, 1 P at 1.58 Å
O ×2 at 0.5166 0.2549 0.2555; neighbours 1 O at 1.47 Å, 1 Al at 1.88 Å
O ×2 at 0.1883 0.6168 0.8580; neighbours 1 P at 1.53 Å, 1 Al at 1.72 Å
O ×2 at 0.9603 0.1004 0.0698; neighbours 3 Al at 1.71–1.84 Å
O ×2 at 0.3843 0.9052 0.0226; neighbours 1 P at 1.51 Å, 1 Al at 1.79 Å
O ×2 at 0.2341 0.1513 0.6036; neighbours 1 P at 1.50 Å, 1 Al at 1.84 Å
O ×2 at 0.8752 0.2847 0.8583; neighbours 1 P at 1.51 Å, 1 Al at 1.94 Å
O ×2 at 0.1967 0.9036 0.7188; neighbours 1 P at 1.52 Å, 1 Al at 1.81 Å
O ×2 at 0.0661 0.3754 0.6643; neighbours 1 P at 1.51 Å, 1 Al at 1.96 Å
O ×2 at 0.1954 0.1567 0.8637; neighbours 1 P at 1.52 Å, 1 Al at 1.83 Å
O ×2 at 0.8500 0.0507 0.7026; neighbours 1 P at 1.52 Å, 1 Al at 1.87 Å
O ×2 at 0.0432 0.3529 0.3664; neighbours 1 P at 1.53 Å, 1 Al at 1.78 Å
Volume 82.5 Å³ per formula unit, formation energy -15.32 eV per formula unit